Relaxed crystal structures (computed, ±0.05 eV/atom)

Rb3MnF6
Space group I4/mmm (No. 139), 20 atoms in the conventional cell
Cell: a = 6.275 Å, c = 9.312 Å
Rb ×4 at 0.5000 0.0000 0.7500
Rb ×2 at 0.5000 0.5000 0.0000
Mn ×2 at 0.5000 0.5000 0.5000
F ×8 at 0.2091 0.7909 0.0000
F ×4 at 0.5000 0.5000 0.7216
Volume 183.3 Å³ per formula unit, formation energy -2.940 eV/atom
Same arrangement of atoms: Cs3TiF6, K3PdF6, Rb3PdF6, Rb3TiF6

LiGdP4O12
Space group C2/c (No. 15), 72 atoms in the conventional cell
Cell: a = 16.244 Å, b = 6.992 Å, c = 9.595 Å, β = 126.10 °
Li ×4 at 0.0000 0.7952 0.7500
Gd ×4 at 0.0000 0.2976 0.7500
P ×8 at 0.1475 0.3469 0.5967
P ×8 at 0.8620 0.0544 0.3381
O ×8 at 0.1298 0.3849 0.7289
O ×8 at 0.0713 0.4107 0.4160
O ×8 at 0.3858 0.2803 0.9530
O ×8 at 0.6583 0.3780 0.0825
O ×8 at 0.2557 0.4192 0.6553
O ×8 at 0.0644 0.0034 0.2015
Volume 220.2 Å³ per formula unit, formation energy -2.788 eV/atom

CaEuCd2
Space group Fm-3m (No. 225), 16 atoms in the conventional cell
Cell: a = 7.743 Å
Ca ×4 at 0.5000 0.0000 0.0000
Eu ×4 at 0.0000 0.0000 0.0000
Cd ×8 at 0.2500 0.2500 0.7500
Volume 116.1 Å³ per formula unit, formation energy -0.320 eV/atom
Same arrangement of atoms: ScZnHg2, CaMg2Eu, Mg2PrNd, YbGdZn2

Cu4P3O12
Space group Pna2_1 (No. 33), 76 atoms in the conventional cell
Cell: a = 5.926 Å, b = 10.098 Å, c = 14.502 Å
Cu ×4 at 0.9492 0.8605 0.3638
Cu ×4 at 0.6405 0.9328 0.5761
Cu ×4 at 0.5483 0.3545 0.6361
Cu ×4 at 0.6464 0.9317 0.9099
P ×4 at 0.8595 0.1386 0.4326
P ×4 at 0.6253 0.6348 0.5667
P ×4 at 0.4763 0.1040 0.7543
O ×4 at 0.5612 0.9670 0.7684
O ×4 at 0.5257 0.6947 0.0170
O ×4 at 0.5486 0.4640 0.1092
O ×4 at 0.5259 0.6956 0.4766
O ×4 at 0.3305 0.9521 0.5437
O ×4 at 0.5654 0.1828 0.8398
O ×4 at 0.6673 0.7541 0.6253
O ×4 at 0.5523 0.1666 0.6642
O ×4 at 0.4679 0.5329 0.8881
O ×4 at 0.8439 0.5478 0.9574
O ×4 at 0.2052 0.1063 0.7536
O ×4 at 0.1988 0.7537 0.8671
Volume 217.0 Å³ per formula unit, formation energy -1.672 eV/atom